Crystal structures (computed, ±0.05 eV/atom)

Ce2Gd2O7
Space group C2 (No. 5), 88 atoms in the conventional cell
Cell: a = 15.325 Å, b = 10.848 Å, c = 10.849 Å, β = 134.94 °
Ce ×4 at 0.2497 0.4982 0.2724; neighbours 6 O at 2.17–2.29 Å
Ce ×4 at 0.7726 0.2504 0.0230; neighbours 6 O at 2.17–2.29 Å
Ce ×2 at 0.0000 0.7713 0.0000; neighbours 6 O at 2.21–2.26 Å
Ce ×2 at 0.5000 0.2259 0.5000; neighbours 6 O at 2.18–2.30 Å
Ce ×4 at 0.5120 0.5126 0.2497; neighbours 7 O at 2.14–2.46 Å
Gd ×4 at 0.7473 0.9987 0.7489; neighbours 8 O at 2.30–2.60 Å
Gd ×4 at 0.7516 0.7509 0.5029; neighbours 8 O at 2.31–2.59 Å
Gd ×2 at 0.5000 0.7542 0.0000; neighbours 8 O at 2.32–2.56 Å
Gd ×2 at 0.0000 0.2509 0.5000; neighbours 8 O at 2.31–2.62 Å
Gd ×4 at 0.4884 0.9891 0.7273; neighbours 7 O at 2.22–2.50 Å
O ×4 at 0.6213 0.8691 0.7497; neighbours 1 Ce at 2.17 Å, 3 Gd at 2.28–2.39 Å
O ×4 at 0.8766 0.6213 0.4960; neighbours 1 Ce at 2.18 Å, 3 Gd at 2.28–2.42 Å
O ×4 at 0.3691 0.8763 0.7402; neighbours 1 Ce at 2.17 Å, 3 Gd at 2.28–2.39 Å
O ×4 at 0.3818 0.6287 0.0089; neighbours 2 Ce at 2.22–2.24 Å, 2 Gd at 2.32–2.45 Å
O ×4 at 0.6214 0.3815 0.2424; neighbours 2 Ce at 2.21–2.24 Å, 2 Gd at 2.33–2.42 Å
O ×4 at 0.6285 0.6211 0.4971; neighbours 2 Ce at 2.22–2.24 Å, 2 Gd at 2.32–2.44 Å
O ×4 at 0.8928 0.6264 0.7900; neighbours 2 Ce at 2.25 Å, 2 Gd at 2.50–2.59 Å
O ×4 at 0.6458 0.8931 0.0219; neighbours 2 Ce at 2.25 Å, 2 Gd at 2.50–2.56 Å
O ×4 at 0.6263 0.1461 0.7711; neighbours 2 Ce at 2.26 Å, 2 Gd at 2.48–2.58 Å
O ×4 at 0.1039 0.8764 0.4958; neighbours 3 Ce at 2.27–2.45 Å, 1 Gd at 2.59 Å
O ×4 at 0.8566 0.1039 0.2306; neighbours 3 Ce at 2.27–2.45 Å, 1 Gd at 2.62 Å
O ×4 at 0.8763 0.8568 0.0206; neighbours 3 Ce at 2.26–2.46 Å, 1 Gd at 2.60 Å
O ×4 at 0.8708 0.3710 0.4917; neighbours 4 Gd at 2.22–2.32 Å
O ×4 at 0.6261 0.6263 0.2499; neighbours 1 Ce at 2.14 Å, 3 Gd at 2.37 Å
Volume 159.6 Å³ per formula unit, formation energy -3.739 eV/atom

---

Ce9GdO20
Space group P-1 (No. 2), 30 atoms in the conventional cell
Cell: a = 6.569 Å, b = 7.628 Å, c = 8.561 Å, α = 102.50 °, β = 97.60 °, γ = 106.38 °
Ce ×2 at 0.8028 0.6025 0.6027; neighbours 8 O at 2.29–2.38 Å
Ce ×2 at 0.6054 0.2106 0.2103; neighbours 8 O at 2.28–2.36 Å
Ce ×1 at 0.0000 0.5000 0.0000; neighbours 8 O at 2.31–2.39 Å
Ce ×2 at 0.8013 0.0970 0.6023; neighbours 8 O at 2.30–2.37 Å
Ce ×2 at 0.5967 0.6999 0.2009; neighbours 8 O at 2.28–2.42 Å
Gd ×1 at 0.0000 0.0000 0.0000; neighbours 8 O at 2.32–2.41 Å
O ×2 at 0.8486 0.3275 0.4544; neighbours 4 Ce at 2.28–2.36 Å
O ×2 at 0.6350 0.9336 0.0454; neighbours 3 Ce at 2.35–2.42 Å, 1 Gd at 2.41 Å
O ×2 at 0.9378 0.7763 0.1485; neighbours 3 Ce at 2.28–2.39 Å, 1 Gd at 2.32 Å
O ×2 at 0.4503 0.5189 0.6485; neighbours 4 Ce at 2.30–2.36 Å
O ×2 at 0.8527 0.8251 0.4516; neighbours 4 Ce at 2.32–2.37 Å
O ×2 at 0.2554 0.1289 0.2536; neighbours 3 Ce at 2.30 Å, 1 Gd at 2.38 Å
O ×2 at 0.7528 0.3713 0.7538; neighbours 4 Ce at 2.31–2.38 Å
O ×2 at 0.6469 0.4246 0.0515; neighbours 4 Ce at 2.32–2.35 Å
O ×2 at 0.5546 0.9755 0.3518; neighbours 4 Ce at 2.33–2.35 Å
O ×2 at 0.0499 0.7200 0.8455; neighbours 3 Ce at 2.29–2.33 Å, 1 Gd at 2.39 Å
Volume 393.1 Å³ per formula unit, formation energy -3.716 eV/atom

---

Ce5Gd2O13
Space group R3m (No. 160), 60 atoms in the conventional cell
Cell: a = 3.797 Å, c = 66.079 Å
Ce ×3 at 0.6667 0.3333 0.7621; neighbours 8 O at 2.31–2.39 Å
Ce ×3 at 0.0000 0.0000 0.8566; neighbours 8 O at 2.29–2.40 Å
Ce ×3 at 0.3333 0.6667 0.8093; neighbours 8 O at 2.29–2.40 Å
Ce ×3 at 0.6667 0.3333 0.9039; neighbours 8 O at 2.29–2.38 Å
Ce ×3 at 0.3333 0.6667 0.9510; neighbours 8 O at 2.27–2.70 Å
Gd ×3 at 0.0000 0.0000 0.7165; neighbours 7 O at 2.28–2.52 Å
Gd ×3 at 0.0000 0.0000 0.9985; neighbours 5 O at 2.15–2.32 Å
O ×3 at 0.0000 0.0000 0.7511; neighbours 1 Gd at 2.28 Å, 3 Ce at 2.31 Å
O ×3 at 0.6667 0.3333 0.7269; neighbours 3 Gd at 2.30 Å, 1 Ce at 2.32 Å
O ×3 at 0.3333 0.6667 0.6977; neighbours 4 Gd at 2.15–2.52 Å
O ×3 at 0.0000 0.0000 0.8220; neighbours 4 Ce at 2.29–2.35 Å
O ×3 at 0.3333 0.6667 0.7746; neighbours 4 Ce at 2.29–2.34 Å
O ×3 at 0.6667 0.3333 0.7982; neighbours 4 Ce at 2.31–2.39 Å
O ×3 at 0.6667 0.3333 0.8693; neighbours 4 Ce at 2.29–2.35 Å
O ×3 at 0.0000 0.0000 0.8929; neighbours 4 Ce at 2.31–2.40 Å
O ×3 at 0.3333 0.6667 0.8456; neighbours 4 Ce at 2.31–2.40 Å
O ×3 at 0.0000 0.0000 0.9634; neighbours 1 Gd at 2.32 Å, 3 Ce at 2.34 Å
O ×3 at 0.6667 0.3333 0.9400; neighbours 4 Ce at 2.31–2.38 Å
O ×3 at 0.3333 0.6667 0.9167; neighbours 4 Ce at 2.27–2.35 Å
O ×3 at 0.3333 0.6667 0.9919; neighbours 3 Gd at 2.24 Å, 1 Ce at 2.70 Å
Volume 275.0 Å³ per formula unit, formation energy -3.775 eV/atom

---

CeGe5
Space group Immm (No. 71), 12 atoms in the conventional cell
Cell: a = 3.979 Å, b = 6.171 Å, c = 9.794 Å
Ce ×2 at 0.5000 0.0000 0.5000; neighbours 14 Ge at 3.09–3.47 Å, 2 Ce at 3.98 Å
Ge ×8 at 0.0000 0.2949 0.3298; neighbours 3 Ge at 2.53–2.59 Å, 3 Ce at 3.17–3.47 Å
Ge ×2 at 0.5000 0.5000 0.5000; neighbours 2 Ce at 3.09 Å
Volume 120.2 Å³ per formula unit, formation energy -0.324 eV/atom

---

Ce2Ge3
Space group Imm2 (No. 44), 10 atoms in the conventional cell
Cell: a = 4.070 Å, b = 4.178 Å, c = 14.223 Å
Ce ×2 at 0.5000 0.0000 0.7507; neighbours 8 Ge at 3.02–3.20 Å, 8 Ce at 4.07–4.18 Å
Ce ×2 at 0.5000 0.5000 0.5002; neighbours 10 Ge at 3.13–3.35 Å, 8 Ce at 4.07–4.18 Å
Ge ×2 at 0.0000 0.0000 0.5935; neighbours 1 Ge at 2.45 Å, 6 Ce at 3.02–3.20 Å
Ge ×2 at 0.0000 0.5000 0.8164; neighbours 2 Ge at 2.52 Å, 6 Ce at 3.06–3.35 Å
Ge ×2 at 0.5000 0.5000 0.9213; neighbours 3 Ge at 2.45–2.52 Å, 6 Ce at 3.13–3.20 Å
Volume 120.9 Å³ per formula unit, formation energy -0.774 eV/atom

---

CeGe2
Space group I4_1/amd (No. 141), 12 atoms in the conventional cell, origin choice 2
Cell: a = 4.101 Å, c = 15.934 Å
Ce ×4 at 0.0000 0.7500 0.1250; neighbours 12 Ge at 3.17–3.39 Å, 8 Ce at 4.10–4.48 Å
Ge ×8 at 0.5000 0.2500 0.2054; neighbours 3 Ge at 2.49–2.56 Å, 6 Ce at 3.17–3.39 Å
Volume 67.0 Å³ per formula unit, formation energy -0.706 eV/atom